## Crystal structures of TbPdGe (calculated, machine-learned potential, ±7 meV/atom)

a) C2/m, 57.8 Å³ per formula unit, relative energy 91 meV/atom; a = 10.337 Å, b = 4.315 Å, c = 6.988 Å, β = 132.1 °
   Tb: 6 Pd at 3.03–3.20 Å, 6 Ge at 3.03–3.24 Å, 6 Tb at 3.43–4.32 Å
   Ge: 3 Pd at 2.50–2.72 Å, 1 Ge at 2.56 Å, 6 Tb at 3.03–3.24 Å
   Pd: 3 Ge at 2.50–2.72 Å, 1 Pd at 2.82 Å, 6 Tb at 3.03–3.20 Å
b) Imm2, 57.3 Å³ per formula unit, relative energy 0 meV/atom; a = 4.370 Å, b = 20.912 Å, c = 7.528 Å
   Tb: 6 Pd at 2.93–3.22 Å, 6 Ge at 2.98–3.22 Å, 6 Tb at 3.53–4.37 Å
   Ge: 3 to 4 Pd at 2.53–2.89 Å, 0 to 1 Ge at 2.70 Å, 6 Tb at 2.98–3.22 Å
   Pd: 3 to 4 Ge at 2.53–2.89 Å, 6 Tb at 2.93–3.22 Å, 0 to 1 Pd at 3.02 Å


## Relaxed crystal structures (±1.2 kcal/mol per atom)

### Tb2Pd2Pb
Space group P4/mbm (No. 127), 10 atoms in the conventional cell
Cell: a = 7.709 Å, c = 3.670 Å
Tb ×4; neighbours 6 Pd at 2.86–2.97 Å, 4 Pb at 3.39 Å, 7 Tb at 3.67–4.03 Å
Pd ×4; neighbours 1 Pd at 2.74 Å, 6 Tb at 2.86–2.97 Å, 2 Pb at 3.04 Å
Pb ×2; neighbours 4 Pd at 3.04 Å, 8 Tb at 3.39 Å
Volume 109.1 Å³ per formula unit, formation energy -108 kcal/mol
Same arrangement of atoms: Tm2Cu2Cd, Pr2Rh2Cd, MgHo2Pd2, U2Co2Sn

---

### ScBiO3
Space group Pnma (No. 62), 20 atoms in the conventional cell
Cell: a = 5.862 Å, b = 7.999 Å, c = 5.513 Å
Sc ×4; neighbours 6 O at 2.11–2.13 Å
Bi ×4; neighbours 8 O at 2.20–2.82 Å
O ×4; neighbours 2 Sc at 2.11 Å, 2 Bi at 2.20–2.61 Å
O ×8; neighbours 2 Sc at 2.12–2.13 Å, 3 Bi at 2.25–2.82 Å
Volume 64.6 Å³ per formula unit, formation energy -294 kcal/mol

---

### Li4Mn3Cr3Nb2O16
Space group P1 (No. 1), 28 atoms in the conventional cell
Cell: a = 5.785 Å, b = 5.849 Å, c = 9.591 Å, α = 91.73 °, β = 90.81 °, γ = 118.90 °
Li ×1; neighbours 4 O at 1.93–1.97 Å
Li ×1; neighbours 4 O at 1.79–1.98 Å
Li ×1; neighbours 4 O at 1.77–1.97 Å
Li ×1; neighbours 4 O at 1.92–2.03 Å
Mn ×1; neighbours 6 O at 1.89–2.25 Å
Mn ×1; neighbours 6 O at 1.90–2.21 Å
Mn ×1; neighbours 6 O at 1.90–2.26 Å
Nb ×1; neighbours 6 O at 1.90–2.14 Å
Nb ×1; neighbours 6 O at 1.91–2.22 Å
Cr ×1; neighbours 6 O at 1.94–2.03 Å
Cr ×1; neighbours 6 O at 1.95–2.06 Å
Cr ×1; neighbours 6 O at 1.95–2.02 Å
O ×1; neighbours 1 Nb at 1.90 Å, 1 Li at 1.96 Å, 1 Cr at 2.02 Å, 1 Mn at 2.21 Å
O ×1; neighbours 2 Cr at 1.98 Å, 1 Li at 2.02 Å, 1 Nb at 2.04 Å
O ×1; neighbours 1 Mn at 1.89 Å, 2 Cr at 1.95 Å, 1 Li at 1.97 Å
O ×1; neighbours 1 Li at 1.77 Å, 1 Mn at 1.89 Å, 2 Cr at 1.94 Å
O ×1; neighbours 1 Li at 1.79 Å, 2 Mn at 1.90 Å, 1 Cr at 1.95 Å
O ×1; neighbours 1 Nb at 1.92 Å, 1 Li at 1.93 Å, 1 Cr at 2.01 Å, 1 Mn at 2.26 Å
O ×1; neighbours 1 Li at 1.92 Å, 1 Cr at 1.96 Å, 1 Nb at 2.01 Å, 1 Mn at 2.15 Å
O ×1; neighbours 1 Li at 1.93 Å, 1 Mn at 1.96 Å, 1 Cr at 1.98 Å, 1 Nb at 2.14 Å
O ×1; neighbours 1 Nb at 1.94 Å, 1 Li at 1.98 Å, 2 Cr at 2.03 Å
O ×1; neighbours 1 Li at 1.97 Å, 1 Nb at 2.00 Å, 2 Mn at 2.01 Å
O ×1; neighbours 1 Cr at 1.96 Å, 1 Li at 1.97 Å, 1 Nb at 1.98 Å, 1 Mn at 2.17 Å
O ×1; neighbours 1 Li at 1.93 Å, 1 Cr at 1.96 Å, 1 Nb at 2.00 Å, 1 Mn at 2.18 Å
O ×1; neighbours 2 Mn at 1.90 Å, 1 Cr at 1.98 Å, 1 Li at 2.03 Å
O ×1; neighbours 1 Nb at 1.91 Å, 1 Li at 1.93 Å, 1 Cr at 2.02 Å, 1 Mn at 2.25 Å
O ×1; neighbours 2 Mn at 1.93–1.95 Å, 1 Li at 1.95 Å, 1 Nb at 2.22 Å
O ×1; neighbours 1 Li at 1.94 Å, 1 Nb at 2.00 Å, 1 Mn at 2.01 Å, 1 Cr at 2.06 Å
Volume 283.8 Å³ per formula unit, formation energy -1573 kcal/mol

---

### Li8Mn7Ti6O30
Space group P3 (No. 143), 51 atoms in the conventional cell
Cell: a = 4.919 Å, c = 23.274 Å
Li ×1; neighbours 6 O at 1.98–2.27 Å
Li ×1; neighbours 6 O at 1.97–2.36 Å
Li ×1; neighbours 6 O at 1.96–2.40 Å
Li ×1; neighbours 6 O at 1.98–2.20 Å
Li ×1; neighbours 6 O at 1.87–2.48 Å
Li ×1; neighbours 6 O at 1.95 Å
Li ×1; neighbours 6 O at 1.93–2.00 Å
Li ×1; neighbours 6 O at 1.87–2.46 Å
Ti ×1; neighbours 6 O at 1.82–2.12 Å, 1 Mn at 2.77 Å
Ti ×1; neighbours 6 O at 1.84–2.09 Å, 1 Mn at 2.74 Å
Ti ×1; neighbours 6 O at 1.82–2.11 Å, 1 Mn at 2.76 Å
Ti ×1; neighbours 6 O at 1.87–2.12 Å
Ti ×1; neighbours 6 O at 1.93 Å
Ti ×1; neighbours 6 O at 1.87–2.14 Å
Mn ×1; neighbours 6 O at 1.89–1.92 Å, 1 Ti at 2.77 Å
Mn ×1; neighbours 6 O at 1.88–1.92 Å, 1 Mn at 2.62 Å
Mn ×1; neighbours 6 O at 1.81–1.99 Å, 1 Mn at 2.62 Å
Mn ×1; neighbours 6 O at 1.89–1.93 Å, 1 Ti at 2.74 Å
Mn ×1; neighbours 6 O at 1.89–1.93 Å, 1 Ti at 2.76 Å
Mn ×1; neighbours 6 O at 1.87–1.96 Å
Mn ×1; neighbours 6 O at 1.86–1.97 Å
O ×3; neighbours 2 Ti at 1.84–1.87 Å, 2 Li at 2.00–2.27 Å
O ×3; neighbours 2 Ti at 1.82–1.93 Å, 3 Li at 1.87–2.46 Å
O ×3; neighbours 2 Mn at 1.86–1.92 Å, 1 Li at 1.97 Å, 1 Ti at 2.12 Å
O ×3; neighbours 2 Mn at 1.89–1.96 Å, 1 Li at 1.95 Å, 1 Ti at 2.14 Å
O ×3; neighbours 3 Mn at 1.89–1.99 Å, 1 Li at 1.98 Å
O ×3; neighbours 1 Mn at 1.81 Å, 1 Ti at 1.87 Å, 2 Li at 1.96–2.20 Å
O ×3; neighbours 2 Ti at 1.82–1.94 Å, 3 Li at 1.87–2.48 Å
O ×3; neighbours 2 Mn at 1.87–1.93 Å, 1 Li at 1.96 Å, 1 Ti at 2.11 Å
O ×3; neighbours 2 Mn at 1.89–1.97 Å, 1 Li at 1.93 Å, 1 Ti at 2.12 Å
O ×3; neighbours 2 Mn at 1.88–1.93 Å, 1 Li at 1.98 Å, 1 Ti at 2.09 Å
Volume 487.7 Å³ per formula unit, formation energy -2863 kcal/mol